Relaxed crystal structures (calculated, ±0.05 eV/atom)

### NdFe4Al8
Space group I4/mmm (No. 139), 26 atoms in the conventional cell
Cell: a = 8.770 Å, c = 5.030 Å
Nd ×2 at 0.0000 0.0000 0.0000; neighbours 12 Al at 3.00–3.19 Å, 8 Fe at 3.35 Å
Al ×8 at 0.5000 0.8426 0.5000; neighbours 4 Fe at 2.65 Å, 5 Al at 2.72–2.79 Å, 1 Nd at 3.00 Å
Al ×8 at 0.5000 0.2761 0.0000; neighbours 4 Fe at 2.54 Å, 6 Al at 2.72–2.79 Å, 2 Nd at 3.19 Å
Fe ×8 at 0.7500 0.7500 0.2500; neighbours 2 Fe at 2.52 Å, 8 Al at 2.54–2.65 Å, 2 Nd at 3.35 Å
Volume 193.5 Å³ per formula unit, formation energy -0.381 eV/atom

---

### Nd6Fe11Al3
Space group I4cm (No. 108), 80 atoms in the conventional cell
Cell: a = 8.100 Å, c = 22.980 Å
Nd ×8 at 0.1628 0.3372 0.1874; neighbours 4 Fe at 2.91–3.30 Å, 10 Nd at 3.34–4.29 Å, 2 Al at 3.36 Å
Nd ×8 at 0.3310 0.1690 0.3060; neighbours 1 Fe at 3.15 Å, 5 Al at 3.26–3.30 Å, 10 Nd at 3.34–4.26 Å
Nd ×4 at 0.0000 0.0000 0.1090; neighbours 12 Fe at 3.05–3.27 Å, 1 Al at 3.24 Å, 5 Nd at 3.53–4.97 Å
Nd ×4 at 0.5000 0.5000 0.3927; neighbours 8 Fe at 3.06–3.20 Å, 5 Al at 3.24–3.28 Å, 5 Nd at 3.61–4.97 Å
Al ×4 at 0.0000 0.0000 0.2500; neighbours 10 Nd at 3.24–3.36 Å
Al ×8 at 0.1196 0.3804 0.4033; neighbours 6 Fe at 2.51–2.67 Å, 1 Al at 2.74 Å, 5 Nd at 3.24–3.30 Å
Fe ×8 at 0.1769 0.3231 0.0609; neighbours 9 Fe at 2.46–2.71 Å, 3 Nd at 2.91–3.18 Å
Fe ×8 at 0.3240 0.1760 0.4431; neighbours 6 Fe at 2.41–2.71 Å, 3 Al at 2.51–2.60 Å, 3 Nd at 3.15–3.20 Å
Fe ×16 at 0.0679 0.7909 0.0011; neighbours 9 Fe at 2.42–2.63 Å, 1 Al at 2.67 Å, 2 Nd at 3.05 Å
Fe ×4 at 0.0000 0.5000 0.0005; neighbours 10 Fe at 2.41–2.56 Å, 2 Al at 2.62 Å
Fe ×8 at 0.3846 0.1154 0.0959; neighbours 7 Fe at 2.51–2.64 Å, 5 Nd at 3.11–3.30 Å
Volume 377.0 Å³ per formula unit, formation energy -0.124 eV/atom

---

### Fe2NiAl
Space group Fm-3m (No. 225), 16 atoms in the conventional cell
Cell: a = 5.755 Å
Al ×4 at 0.0000 0.0000 0.5000; neighbours 8 Fe at 2.49 Å, 6 Ni at 2.88 Å
Fe ×8 at 0.7500 0.2500 0.2500; neighbours 4 Al at 2.49 Å, 4 Ni at 2.49 Å, 6 Fe at 2.88 Å
Ni ×4 at 0.5000 0.0000 0.5000; neighbours 8 Fe at 2.49 Å, 6 Al at 2.88 Å
Volume 47.7 Å³ per formula unit, formation energy -0.061 eV/atom

* * *

FeNiAl2
Space group P4/mmm (No. 123), 4 atoms in the conventional cell
Cell: a = 2.893 Å, c = 5.646 Å
Al ×2 at 0.5000 0.5000 0.7420; neighbours 4 Fe at 2.46 Å, 4 Ni at 2.51 Å, 6 Al at 2.73–2.91 Å
Fe ×1 at 0.0000 0.0000 0.5000; neighbours 8 Al at 2.46 Å, 2 Ni at 2.82 Å, 4 Fe at 2.89 Å
Ni ×1 at 0.0000 0.0000 0.0000; neighbours 8 Al at 2.51 Å, 2 Fe at 2.82 Å, 4 Ni at 2.89 Å
Volume 47.3 Å³ per formula unit, formation energy -0.481 eV/atom
Same arrangement of atoms: Ti2FeCu, FeCoGa2, MgAg2Cd, Ti2RePt

Al4Fe3O12
Space group Cm (No. 8), 76 atoms in the conventional cell
Cell: a = 9.907 Å, b = 5.675 Å, c = 13.849 Å, β = 90.27 °
Al ×4 at 0.2335 0.7532 0.5037; neighbours 6 O at 1.82–2.28 Å
Al ×4 at 0.0813 0.2535 0.8310; neighbours 6 O at 1.85–1.95 Å
Al ×2 at 0.1585 0.0000 0.6680; neighbours 6 O at 1.89–1.95 Å
Al ×4 at 0.4183 0.7414 0.1703; neighbours 6 O at 1.82–1.99 Å
Al ×2 at 0.1751 0.5000 0.1687; neighbours 6 O at 1.83–2.03 Å
Fe ×2 at 0.3368 0.5000 0.9584; neighbours 4 O at 1.85–1.91 Å
Fe ×2 at 0.4983 0.0000 0.0069; neighbours 6 O at 1.78–2.02 Å
Fe ×2 at 0.4977 0.0000 0.6294; neighbours 4 O at 1.84–1.96 Å
Fe ×2 at 0.1715 0.0000 0.2868; neighbours 4 O at 1.85–1.89 Å
Fe ×2 at 0.3209 0.5000 0.7014; neighbours 4 O at 1.85–1.95 Å
Fe ×2 at 0.0025 0.5000 0.3771; neighbours 4 O at 1.61–1.80 Å
O ×2 at 0.1542 0.5000 0.9139; neighbours 2 Fe at 1.91–2.02 Å, 2 Al at 1.95 Å
O ×2 at 0.0059 0.5000 0.7624; neighbours 1 Fe at 1.84 Å, 2 Al at 1.85 Å
O ×4 at 0.4412 0.2436 0.9244; neighbours 2 Fe at 1.85–1.88 Å, 1 Al at 1.90 Å
O ×2 at 0.3119 0.0000 0.5803; neighbours 3 Al at 1.92–1.95 Å, 1 Fe at 1.96 Å
O ×4 at 0.2293 0.2398 0.7483; neighbours 1 Fe at 1.85 Å, 2 Al at 1.87–1.89 Å
O ×2 at 0.1908 0.0000 0.4224; neighbours 2 Al at 1.84 Å, 1 Fe at 1.89 Å
O ×4 at 0.0903 0.2373 0.5856; neighbours 2 Al at 1.82–1.89 Å, 1 Fe at 1.85 Å
O ×2 at 0.1585 0.0000 0.9002; neighbours 2 Al at 1.89 Å
O ×2 at 0.0048 0.0000 0.7529; neighbours 3 Al at 1.93–1.95 Å, 1 Fe at 1.95 Å
O ×2 at 0.4979 0.5000 0.2362; neighbours 2 Al at 1.82 Å, 1 Fe at 1.85 Å
O ×4 at 0.4246 0.7675 0.4134; neighbours 1 Fe at 1.61 Å, 1 Al at 2.28 Å
O ×2 at 0.3362 0.5000 0.0944; neighbours 1 Fe at 1.88 Å, 3 Al at 1.90 Å
O ×4 at 0.2570 0.7409 0.2344; neighbours 2 Al at 1.83 Å, 1 Fe at 1.85 Å
O ×2 at 0.3161 0.5000 0.5633; neighbours 2 Al at 1.85 Å, 1 Fe at 1.91 Å
O ×2 at 0.1658 0.5000 0.4231; neighbours 1 Fe at 1.74 Å, 2 Al at 1.94 Å
O ×4 at 0.0735 0.7115 0.0918; neighbours 1 Fe at 1.84 Å, 2 Al at 1.89 Å
O ×2 at 0.0022 0.5000 0.2469; neighbours 1 Fe at 1.80 Å, 3 Al at 1.99–2.03 Å
O ×2 at 0.3603 0.0000 0.0891; neighbours 1 Fe at 1.78 Å, 2 Al at 1.93 Å
Volume 194.7 Å³ per formula unit, formation energy -2.278 eV/atom